Relaxed crystal structure (calculated, ±0.03 eV/atom)

### Rb6Br4O
Space group R-3c (No. 167), 66 atoms in the conventional cell
Cell: a = 12.873 Å, c = 16.338 Å
Rb ×36 at 0.0254 0.8434 0.4036
Br ×6 at 0.6667 0.3333 0.5833
Br ×18 at 0.6289 0.0000 0.2500
O ×6 at 0.6667 0.3333 0.3333
Volume 390.8 Å³ per formula unit, formation energy -1.787 eV/atom
Same arrangement of atoms: K4CdCl6, Na4RuH6, Cs6Br4O, Cs4PbI6

---

Relaxed crystal structure (±0.7 kcal/mol per atom)

### Li4CrW2SbO12
Space group P1 (No. 1), 20 atoms in the conventional cell
Cell: a = 5.047 Å, b = 5.332 Å, c = 7.336 Å, α = 85.83 °, β = 89.94 °, γ = 89.98 °
Li ×1 at 0.9946 0.4184 0.7284; neighbours 6 O at 1.93–2.45 Å
Li ×1 at 0.5039 0.9466 0.2040; neighbours 6 O at 1.94–2.43 Å
Li ×1 at 0.0019 0.4119 0.2004; neighbours 6 O at 1.96–2.25 Å
Li ×1 at 0.4973 0.0601 0.7914; neighbours 6 O at 1.93–2.41 Å
Cr ×1 at 0.9981 0.9962 0.0001; neighbours 6 O at 1.96–2.00 Å
Sb ×1 at 0.5015 0.4951 0.4943; neighbours 6 O at 1.93–2.00 Å
W ×1 at 0.0048 0.9878 0.5000; neighbours 6 O at 1.86–1.99 Å
W ×1 at 0.4954 0.5062 0.9956; neighbours 6 O at 1.86–1.98 Å
O ×1 at 0.6973 0.1909 0.5729; neighbours 1 Sb at 1.95 Å, 2 Li at 1.98–2.29 Å, 1 W at 1.99 Å
O ×1 at 0.8820 0.0079 0.2605; neighbours 1 W at 1.86 Å, 2 Li at 1.99–2.25 Å, 1 Cr at 2.00 Å
O ×1 at 0.6792 0.8073 0.9461; neighbours 1 W at 1.87 Å, 2 Li at 1.93–2.26 Å, 1 Cr at 1.96 Å
O ×1 at 0.8178 0.6888 0.5672; neighbours 1 W at 1.89 Å, 1 Sb at 2.00 Å, 1 Li at 2.01 Å
O ×1 at 0.1971 0.6854 0.0614; neighbours 1 W at 1.86 Å, 1 Cr at 1.96 Å, 2 Li at 1.98–2.38 Å
O ×1 at 0.6349 0.5076 0.2476; neighbours 1 Sb at 1.93 Å, 2 Li at 1.96–2.43 Å, 1 W at 1.98 Å
O ×1 at 0.3706 0.4958 0.7463; neighbours 1 W at 1.94 Å, 2 Li at 1.95–2.41 Å, 1 Sb at 1.96 Å
O ×1 at 0.7988 0.3109 0.9456; neighbours 1 W at 1.90 Å, 3 Li at 1.93–2.37 Å, 1 Cr at 1.97 Å
O ×1 at 0.1813 0.3137 0.4351; neighbours 1 Sb at 1.95 Å, 1 W at 1.98 Å, 2 Li at 1.98–2.45 Å
O ×1 at 0.3086 0.1997 0.0559; neighbours 1 W at 1.91 Å, 3 Li at 1.94–2.33 Å, 1 Cr at 1.97 Å
O ×1 at 0.1168 0.0082 0.7422; neighbours 1 W at 1.88 Å, 2 Li at 1.98–2.27 Å, 1 Cr at 1.98 Å
O ×1 at 0.3181 0.8191 0.4335; neighbours 1 W at 1.90 Å, 1 Sb at 1.98 Å, 1 Li at 2.00 Å
Volume 196.9 Å³ per formula unit, formation energy -1023 kcal/mol